# Relaxed crystal structures (calculated, machine-learned potential, ±0.05 eV/atom)

### ZnHoFe2O6
Space group Pmn2_1 (No. 31), 20 atoms in the conventional cell
Cell: a = 7.462 Å, b = 5.385 Å, c = 5.130 Å
Ho ×2; neighbours 9 O at 2.22–3.08 Å
Zn ×2; neighbours 4 O at 2.00–2.26 Å
Fe ×4; neighbours 6 O at 1.90–2.06 Å
O ×2; neighbours 2 Fe at 1.95 Å, 2 Ho at 2.23–3.08 Å, 1 Zn at 2.26 Å
O ×4; neighbours 2 Fe at 1.90 Å, 1 Ho at 2.22 Å
O ×4; neighbours 2 Fe at 1.97–2.06 Å, 1 Zn at 2.09 Å, 2 Ho at 2.45–2.61 Å
O ×2; neighbours 2 Fe at 1.99 Å, 1 Zn at 2.00 Å, 1 Ho at 2.25 Å
Volume 103.1 Å³ per formula unit, formation energy -2.142 eV/atom

### Li2Mn3B3O9
Space group P1 (No. 1), 68 atoms in the conventional cell
Cell: a = 6.129 Å, b = 8.112 Å, c = 14.133 Å, α = 90.01 °, β = 99.75 °, γ = 93.12 °
Li: neighbours 4 O at 1.83–2.11 Å
Mn: neighbours 5 to 6 O at 1.90–2.69 Å
B: neighbours 3 O at 1.34–1.40 Å
O: neighbours 1 B at 1.34–1.40 Å, 1 to 2 Mn at 1.90–2.69 Å, 0 to 2 Li at 1.83–2.11 Å
Volume 172.9 Å³ per formula unit, formation energy -2.388 eV/atom

### Zr2TcCd
Space group Fm-3m (No. 225), 16 atoms in the conventional cell
Cell: a = 6.750 Å
Zr ×8; neighbours 4 Cd at 2.92 Å, 4 Tc at 2.92 Å, 6 Zr at 3.38 Å
Cd ×4; neighbours 8 Zr at 2.92 Å, 6 Tc at 3.38 Å
Tc ×4; neighbours 8 Zr at 2.92 Å, 6 Cd at 3.38 Å
Volume 76.9 Å³ per formula unit, formation energy -0.194 eV/atom
Same arrangement of atoms: LiNbRu2, ScAu2Hg, CrNi2In, Na2BaSn